## Crystal structure (computed, machine-learned potential, ±5 kJ/mol per atom)

Sr3CoC3N3
Space group P6_3/m (No. 176), 20 atoms in the conventional cell
Cell: a = 8.660 Å, c = 5.366 Å
Sr ×6 at 0.9355 0.6268 0.2500; neighbours 5 N at 2.53–3.30 Å, 3 Co at 3.29–3.63 Å
Co ×2 at 0.3333 0.6667 0.2500; neighbours 3 C at 1.76 Å, 9 Sr at 3.29–3.63 Å
C ×6 at 0.3040 0.8538 0.2500; neighbours 1 N at 1.24 Å, 1 Co at 1.76 Å
N ×6 at 0.2754 0.9801 0.2500; neighbours 1 C at 1.24 Å, 5 Sr at 2.53–3.30 Å
Volume 174.3 Å³ per formula unit, formation energy -624 kJ/mol

## Crystal structure (±0.05 eV/atom)

### Sr3C3N5
Space group P-1 (No. 2), 22 atoms in the conventional cell
Cell: a = 5.930 Å, b = 7.240 Å, c = 7.581 Å, α = 91.37 °, β = 93.11 °, γ = 102.14 °
Sr ×2 at 0.3252 0.6718 0.0810; neighbours 7 N at 2.67–3.23 Å
Sr ×2 at 0.9179 0.9249 0.7770; neighbours 5 N at 2.54–2.89 Å
Sr ×2 at 0.6574 0.2299 0.4236; neighbours 6 N at 2.54–2.75 Å
C ×2 at 0.3380 0.0189 0.9666; neighbours 2 N at 1.44 Å
C ×2 at 0.9071 0.5399 0.2543; neighbours 3 N at 1.28–1.44 Å
C ×2 at 0.7948 0.7465 0.3610; neighbours 3 N at 1.27–1.46 Å
N ×2 at 0.0234 0.7240 0.3164; neighbours 2 C at 1.42–1.46 Å, 3 Sr at 2.61–2.67 Å
N ×2 at 0.6777 0.5633 0.2871; neighbours 2 C at 1.44 Å, 3 Sr at 2.63–3.23 Å
N ×2 at 0.5128 0.9544 0.8721; neighbours 2 C at 1.44 Å, 4 Sr at 2.60–2.71 Å
N ×2 at 0.0184 0.6025 0.8022; neighbours 1 C at 1.28 Å, 4 Sr at 2.54–2.75 Å
N ×2 at 0.7294 0.8803 0.4414; neighbours 1 C at 1.27 Å, 4 Sr at 2.54–2.89 Å
Volume 158.8 Å³ per formula unit, formation energy -0.432 eV/atom

## SrCa3Mn4O12 polymorphs (±7 meV/atom)

1) P-1, 208.6 Å³ per formula unit, relative energy 0 meV/atom; a = 5.285 Å, b = 10.570 Å, c = 14.938 Å, α = 90.0 °, β = 90.0 °, γ = 90.0 °
   Sr: 12 O at 2.42–3.05 Å
   Ca: 10 to 12 O at 2.32–3.15 Å
   Mn: 6 O at 1.87–1.92 Å
   O: 2 Mn at 1.87–1.92 Å, 1 to 4 Ca at 2.32–3.15 Å, 0 to 3 Sr at 2.42–3.05 Å

2) Pm, 208.7 Å³ per formula unit, relative energy 1 meV/atom; a = 5.283 Å, b = 7.472 Å, c = 5.286 Å, β = 90.0 °
   Sr: 12 O at 2.42–3.07 Å
   Ca: 12 O at 2.32–3.13 Å
   Mn: 6 O at 1.88–1.92 Å
   O: 2 Mn at 1.88–1.92 Å, 2 to 4 Ca at 2.32–3.13 Å, 0 to 2 Sr at 2.42–3.07 Å

3) P4/mmm, 209.3 Å³ per formula unit, relative energy 37 meV/atom; a = 7.480 Å, c = 3.740 Å
   Sr: 12 O at 2.68 Å
   Ca: 12 O at 2.61–2.65 Å
   Mn: 6 O at 1.86–1.88 Å
   O: 2 Mn at 1.86–1.88 Å, 2 to 4 Ca at 2.61–2.65 Å, 0 to 2 Sr at 2.68 Å

## Crystal structures (±0.03 eV per atom)

SrCaTbTiO6
Space group F-43m (No. 216), 40 atoms in the conventional cell
Cell: a = 8.080 Å
Sr ×4 at 0.0000 0.0000 0.0000; neighbours 12 O at 2.86 Å
Ca ×4 at 0.5000 0.0000 0.0000; neighbours 12 O at 2.86 Å
Tb ×4 at 0.7500 0.2500 0.2500; neighbours 6 O at 2.10 Å
Ti ×4 at 0.7500 0.7500 0.2500; neighbours 6 O at 1.94 Å
O ×24 at 0.5104 0.7500 0.2500; neighbours 1 Ti at 1.94 Å, 1 Tb at 2.10 Å, 2 Sr at 2.86 Å, 2 Ca at 2.86 Å
Volume 131.9 Å³ per formula unit, formation energy -32.83 eV per formula unit
Same arrangement of atoms: KNiLaWO6, BaEuDyVO6, BaCaTbBiO6, KNdEuWO6

---

Sr2CaTeO6
Space group P2_1/c (No. 14), 20 atoms in the conventional cell
Cell: a = 5.765 Å, b = 5.829 Å, c = 9.987 Å, β = 125.07 °
Sr ×4 at 0.2423 0.5366 0.2502; neighbours 10 O at 2.52–3.30 Å
Ca ×2 at 0.5000 0.0000 0.5000; neighbours 6 O at 2.27–2.29 Å
Te ×2 at 0.0000 0.0000 0.0000; neighbours 6 O at 1.92 Å
O ×4 at 0.3034 0.5225 0.7275; neighbours 1 Te at 1.92 Å, 1 Ca at 2.27 Å, 4 Sr at 2.52–3.30 Å
O ×4 at 0.1443 0.7660 0.4570; neighbours 1 Te at 1.92 Å, 1 Ca at 2.29 Å, 3 Sr at 2.54–2.88 Å
O ×4 at 0.2278 0.1916 0.9626; neighbours 1 Te at 1.92 Å, 1 Ca at 2.27 Å, 3 Sr at 2.55–2.88 Å
Volume 137.4 Å³ per formula unit, formation energy -27.12 eV per formula unit

---

SrCa2Te3O9
Space group P2_1 (No. 4), 30 atoms in the conventional cell
Cell: a = 8.606 Å, b = 5.699 Å, c = 11.318 Å, β = 110.08 °
Sr ×2 at 0.9941 0.5013 0.8604; neighbours 9 O at 2.50–3.36 Å
Ca ×2 at 0.9802 0.4424 0.3854; neighbours 7 O at 2.32–2.58 Å
Ca ×2 at 0.3009 0.9944 0.9466; neighbours 6 O at 2.24–2.54 Å
Te ×2 at 0.7407 0.9981 0.8292; neighbours 3 O at 1.85 Å
Te ×2 at 0.6891 0.4169 0.5198; neighbours 3 O at 1.84 Å
Te ×2 at 0.3335 0.4379 0.7523; neighbours 3 O at 1.86 Å
O ×2 at 0.7941 0.7570 0.9482; neighbours 1 Te at 1.87 Å, 1 Ca at 2.24 Å, 2 Sr at 2.69 Å
O ×2 at 0.8149 0.1828 0.4825; neighbours 1 Te at 1.86 Å, 2 Ca at 2.33–2.55 Å
O ×2 at 0.7625 0.2089 0.2096; neighbours 1 Te at 1.87 Å, 2 Ca at 2.32–2.58 Å, 1 Sr at 2.75 Å
O ×2 at 0.7322 0.3824 0.6900; neighbours 1 Te at 1.84 Å, 1 Sr at 2.50 Å
O ×2 at 0.9233 0.9326 0.7833; neighbours 1 Te at 1.85 Å, 1 Ca at 2.33 Å, 2 Sr at 2.61–3.36 Å
O ×2 at 0.4649 0.3341 0.9117; neighbours 1 Te at 1.87 Å, 2 Ca at 2.29–2.51 Å
O ×2 at 0.1610 0.2410 0.7521; neighbours 1 Te at 1.86 Å, 2 Ca at 2.34–2.54 Å, 1 Sr at 2.64 Å
O ×2 at 0.8291 0.2321 0.9478; neighbours 1 Te at 1.86 Å, 1 Ca at 2.42 Å, 2 Sr at 2.51–2.55 Å
O ×2 at 0.8349 0.6500 0.5127; neighbours 1 Te at 1.85 Å, 2 Ca at 2.32–2.50 Å
Volume 260.7 Å³ per formula unit, formation energy -32.97 eV per formula unit

## Sr3Ca5Mn8O22 polymorphs (±20 kJ/mol)

A) P1, 440.4 Å³ per formula unit, relative energy 0.0 kJ/mol; a = 10.729 Å, b = 10.746 Å, c = 15.277 Å, α = 90.2 °, β = 90.0 °, γ = 90.4 °
   Sr: 8 to 12 O at 2.38–3.39 Å
   Ca: 6 to 12 O at 2.29–3.14 Å
   Mn: 4 to 6 O at 1.80–2.33 Å
   O: 2 Mn at 1.80–2.33 Å, 0 to 3 Sr at 2.38–3.39 Å, 0 to 4 Ca at 2.29–3.14 Å

B) P2/m, 429.9 Å³ per formula unit, relative energy 12.6 kJ/mol; a = 7.491 Å, b = 7.525 Å, c = 7.627 Å, β = 90.0 °
   Sr: 10 to 12 O at 2.48–2.95 Å
   Ca: 10 to 12 O at 2.35–3.03 Å
   Mn: 5 to 6 O at 1.85–1.95 Å
   O: 2 Mn at 1.85–1.95 Å, 1 to 4 Ca at 2.35–3.03 Å, 0 to 3 Sr at 2.48–2.95 Å

## SrCaMn2O6 polymorphs (±1.5 kcal/mol)

1) Pmc2_1, 106.1 Å³ per formula unit, energy above the lowest 0.1 kcal/mol
   Sr: 12 O at 2.45–3.03 Å
   Ca: 12 O at 2.36–2.99 Å
   Mn: 6 O at 1.87–1.93 Å
   O: 2 Mn at 1.88–1.93 Å, 2 Ca at 2.40–2.54 Å, 2 Sr at 2.69–3.03 Å
   O: 2 Mn at 1.87–1.92 Å, 2 Sr at 2.45–2.66 Å, 2 Ca at 2.57–2.99 Å
   O: 2 Mn at 1.87 Å, 4 Ca at 2.36–2.98 Å
   O: 2 Mn at 1.93 Å, 4 Sr at 2.45–2.87 Å
2) Amm2, 106.4 Å³ per formula unit, energy above the lowest 2.5 kcal/mol
   Sr: 12 O at 2.49–2.87 Å
   Ca: 12 O at 2.46–2.95 Å
   Mn: 6 O at 1.84–1.98 Å
   O: 2 Mn at 1.90 Å, 2 Ca at 2.55–2.74 Å, 2 Sr at 2.64–2.66 Å
   O: 2 Mn at 1.86 Å, 2 Sr at 2.49 Å, 2 Ca at 2.95 Å
   O: 2 Mn at 1.88 Å, 2 Sr at 2.52 Å, 2 Ca at 2.77 Å
   O: 2 Mn at 1.84–1.98 Å, 2 Ca at 2.46 Å, 2 Sr at 2.87 Å
3) I-42m, 105.9 Å³ per formula unit, energy above the lowest 1.1 kcal/mol
   Sr: 12 O at 2.51–2.85 Å
   Ca: 12 O at 2.40–2.94 Å
   Mn: 6 O at 1.89–1.91 Å
   O: 2 Mn at 1.91 Å, 2 Ca at 2.63 Å, 2 Sr at 2.63 Å
   O: 2 Mn at 1.89 Å, 2 Ca at 2.40–2.94 Å, 2 Sr at 2.51–2.85 Å
4) I4mm, 106.2 Å³ per formula unit, energy above the lowest 0.0 kcal/mol
   Sr: 12 O at 2.49–2.85 Å
   Ca: 12 O at 2.46–3.00 Å
   Ca: 12 O at 2.34–3.05 Å
   Mn: 6 O at 1.85–1.96 Å
   O: 2 Mn at 1.85–1.96 Å, 2 Ca at 2.34–3.00 Å, 2 Sr at 2.68 Å
   O: 2 Mn at 1.91 Å, 2 Ca at 2.49–2.60 Å, 2 Sr at 2.53–2.84 Å
   O: 2 Mn at 1.89 Å, 2 Ca at 2.46–3.05 Å, 2 Sr at 2.49–2.85 Å

## Sr3CaFe4O12 polymorphs (±13 kJ/mol)

1) Pm, 220.1 Å³ per formula unit, relative energy 0.0 kJ/mol; a = 5.379 Å, b = 7.598 Å, c = 5.384 Å, β = 90.1 °
   Sr: 12 O at 2.61–2.81 Å
   Ca: 12 O at 2.54–2.85 Å
   Fe: 6 O at 1.89–1.91 Å
   O: 2 Fe at 1.89–1.91 Å, 0 to 2 Ca at 2.54–2.85 Å, 2 to 4 Sr at 2.61–2.81 Å
2) P4/mmm, 220.1 Å³ per formula unit, relative energy 0.5 kJ/mol; a = 5.380 Å, c = 7.604 Å
   Sr: 12 O at 2.68–2.72 Å
   Ca: 12 O at 2.66–2.69 Å
   Fe: 6 O at 1.89–1.91 Å
   O: 2 Fe at 1.89–1.91 Å, 0 to 2 Ca at 2.66–2.69 Å, 2 to 4 Sr at 2.68–2.72 Å

## SrCaMg6O8 polymorphs (±7 meV/atom)

A) P4/mmm, 177.8 Å³ per formula unit, energy above the lowest 0 meV/atom; a = 4.505 Å, c = 8.759 Å
   Sr: 6 O at 2.25–2.40 Å
   Ca: 6 O at 2.25–2.34 Å
   Mg: 6 O at 1.98–2.35 Å
   O: 2 to 6 Mg at 1.98–2.35 Å, 0 to 2 Ca at 2.25–2.34 Å, 0 to 2 Sr at 2.25–2.40 Å

B) P4/mmm, 178.5 Å³ per formula unit, energy above the lowest 62 meV/atom; a = 4.474 Å, c = 8.919 Å
   Sr: 6 O at 2.24–2.30 Å
   Ca: 6 O at 2.16–2.24 Å
   Mg: 6 O at 2.18–2.27 Å
   O: 0 to 2 Ca at 2.16–2.24 Å, 4 to 6 Mg at 2.18–2.27 Å, 0 to 2 Sr at 2.24–2.30 Å

## Crystal structure (±0.7 kcal/mol per atom)

### Sr6Ca2Co3Fe5O24
Space group P2 (No. 3), 40 atoms in the conventional cell
Cell: a = 7.602 Å, b = 7.590 Å, c = 7.648 Å, β = 90.07 °
Sr ×2 at 0.7492 0.2494 0.2477; neighbours 12 O at 2.61–2.80 Å
Sr ×2 at 0.7483 0.2487 0.7519; neighbours 12 O at 2.58–2.86 Å
Sr ×2 at 0.7484 0.7507 0.7514; neighbours 12 O at 2.58–2.79 Å
Ca ×2 at 0.7486 0.7512 0.2438; neighbours 12 O at 2.52–2.82 Å
Fe ×1 at 0.0000 0.9989 0.0000; neighbours 6 O at 1.87–1.93 Å
Fe ×1 at 0.0000 0.9975 0.5000; neighbours 6 O at 1.83–2.01 Å
Fe ×1 at 0.0000 0.5017 0.0000; neighbours 6 O at 1.86–1.93 Å
Fe ×1 at 0.5000 0.9988 0.0000; neighbours 6 O at 1.84–1.92 Å
Fe ×1 at 0.5000 0.5018 0.0000; neighbours 6 O at 1.86–1.91 Å
Co ×1 at 0.0000 0.5011 0.5000; neighbours 6 O at 1.79–2.03 Å
Co ×1 at 0.5000 0.9980 0.5000; neighbours 6 O at 1.77–1.99 Å
Co ×1 at 0.5000 0.5014 0.5000; neighbours 6 O at 1.78–2.03 Å
O ×2 at 0.7514 0.9947 0.0181; neighbours 2 Fe at 1.90–1.92 Å, 1 Ca at 2.53 Å, 3 Sr at 2.61–2.80 Å
O ×2 at 0.7600 0.9936 0.4802; neighbours 1 Fe at 1.83 Å, 1 Co at 1.98 Å, 1 Ca at 2.58 Å, 3 Sr at 2.63–2.84 Å
O ×2 at 0.7500 0.5007 0.9792; neighbours 2 Fe at 1.91 Å, 3 Sr at 2.58–2.80 Å, 1 Ca at 2.78 Å
O ×2 at 0.7340 0.5000 0.5160; neighbours 2 Co at 1.78–2.03 Å, 3 Sr at 2.62–2.80 Å, 1 Ca at 2.82 Å
O ×1 at 0.0000 0.2479 0.0000; neighbours 2 Fe at 1.89–1.93 Å, 4 Sr at 2.69 Å
O ×1 at 0.0000 0.2622 0.5000; neighbours 1 Co at 1.81 Å, 1 Fe at 2.01 Å, 4 Sr at 2.71 Å
O ×1 at 0.0000 0.7525 0.0000; neighbours 2 Fe at 1.87–1.90 Å, 2 Ca at 2.67 Å, 2 Sr at 2.69 Å
O ×1 at 0.0000 0.7374 0.5000; neighbours 1 Co at 1.79 Å, 1 Fe at 1.97 Å, 2 Sr at 2.72 Å, 2 Ca at 2.74 Å
O ×1 at 0.5000 0.2507 0.0000; neighbours 2 Fe at 1.91 Å, 4 Sr at 2.68 Å
O ×1 at 0.5000 0.2335 0.5000; neighbours 2 Co at 1.79–2.03 Å, 4 Sr at 2.70 Å
O ×1 at 0.5000 0.7502 0.0000; neighbours 2 Fe at 1.89 Å, 2 Ca at 2.65 Å, 2 Sr at 2.68 Å
O ×1 at 0.5000 0.7647 0.5000; neighbours 2 Co at 1.77–2.00 Å, 2 Sr at 2.70 Å, 2 Ca at 2.73 Å
O ×2 at 0.0161 0.9995 0.2513; neighbours 2 Fe at 1.91–1.93 Å, 3 Sr at 2.60–2.78 Å, 1 Ca at 2.77 Å
O ×2 at 0.9770 0.5060 0.2416; neighbours 1 Fe at 1.86 Å, 1 Co at 1.98 Å, 1 Ca at 2.55 Å, 3 Sr at 2.61–2.86 Å
O ×2 at 0.4861 0.9986 0.2403; neighbours 1 Fe at 1.84 Å, 1 Co at 1.99 Å, 3 Sr at 2.59–2.76 Å, 1 Ca at 2.74 Å
O ×2 at 0.5232 0.5076 0.2422; neighbours 1 Fe at 1.86 Å, 1 Co at 1.98 Å, 1 Ca at 2.52 Å, 3 Sr at 2.61–2.85 Å
Volume 441.3 Å³ per formula unit, formation energy -1948 kcal/mol